Crystal structures (computed, from a machine-learned potential, ±0.07 eV/atom)

Si3Ge
Space group Fm-3m (No. 225), 16 atoms in the conventional cell
Cell: a = 6.293 Å
Si ×8 at 0.7500 0.7500 0.2500
Si ×4 at 0.5000 0.0000 0.0000
Ge ×4 at 0.5000 0.5000 0.0000
Volume 62.3 Å³ per formula unit, formation energy 0.638 eV/atom

---

Tb4Si3Ge
Space group Pmm2 (No. 25), 8 atoms in the conventional cell
Cell: a = 3.867 Å, b = 4.251 Å, c = 10.568 Å
Tb ×1 at 0.0000 0.5000 0.1387
Tb ×1 at 0.0000 0.0000 0.6419
Tb ×1 at 0.5000 0.0000 0.3585
Tb ×1 at 0.5000 0.5000 0.8596
Si ×1 at 0.0000 0.0000 0.9253
Si ×1 at 0.5000 0.0000 0.0750
Si ×1 at 0.5000 0.5000 0.5795
Ge ×1 at 0.0000 0.5000 0.4215
Volume 173.8 Å³ per formula unit, formation energy -0.905 eV/atom

---

Tb2SiGe
Space group Amm2 (No. 38), 8 atoms in the conventional cell
Cell: a = 3.896 Å, b = 4.254 Å, c = 10.602 Å
Tb ×2 at 0.0000 0.0000 0.8604
Tb ×2 at 0.5000 0.5000 0.6407
Si ×2 at 0.5000 0.5000 0.9201
Ge ×2 at 0.0000 0.0000 0.5786
Volume 87.8 Å³ per formula unit, formation energy -0.926 eV/atom

---

Tb2Si3Ge
Space group Imm2 (No. 44), 12 atoms in the conventional cell
Cell: a = 3.910 Å, b = 3.941 Å, c = 15.117 Å
Tb ×2 at 0.5000 0.5000 0.1200
Tb ×2 at 0.5000 0.0000 0.8778
Si ×2 at 0.0000 0.0000 0.0397
Si ×2 at 0.0000 0.5000 0.9570
Si ×2 at 0.0000 0.5000 0.7997
Ge ×2 at 0.0000 0.0000 0.2058
Volume 116.5 Å³ per formula unit, formation energy -0.574 eV/atom

---

Tc2SiGe
Space group R3m (No. 160), 12 atoms in the conventional cell
Cell: a = 4.161 Å, c = 12.511 Å
Si ×3 at 0.0000 0.0000 0.4848
Tc ×3 at 0.0000 0.0000 0.6861
Tc ×3 at 0.3333 0.6667 0.7314
Ge ×3 at 0.6667 0.3333 0.5973
Volume 62.5 Å³ per formula unit, formation energy 0.115 eV/atom

---

ThSiGe
Space group I4_1md (No. 109), 12 atoms in the conventional cell
Cell: a = 4.076 Å, c = 15.301 Å
Th ×4 at 0.5000 0.5000 0.8311
Si ×4 at 0.0000 0.0000 0.7510
Ge ×4 at 0.0000 0.0000 0.9148
Volume 63.6 Å³ per formula unit, formation energy -0.577 eV/atom